Relaxed crystal structures (calculated, from a machine-learned potential, ±5 kJ/mol per atom)

Er4Co3
Space group P-3 (No. 147), 21 atoms in the conventional cell
Cell: a = 11.070 Å, c = 4.048 Å
Er ×6; neighbours 7 Co at 2.84–2.98 Å, 10 Er at 3.45–4.05 Å
Er ×6; neighbours 5 Co at 2.76–4.00 Å, 12 Er at 3.30–4.52 Å
Co ×2; neighbours 3 Co at 2.31 Å, 6 Er at 2.84 Å
Co ×6; neighbours 1 Co at 2.31 Å, 8 Er at 2.76–2.98 Å
Co ×1; neighbours 12 Er at 2.80–4.00 Å
Volume 143.2 Å³ per formula unit, formation energy −117 kJ/mol
Same arrangement of atoms: Gd4Co3, Tb4Co3, Lu4Co3, Y4Co3

---

Er2Co7
Space group R-3m (No. 166), 54 atoms in the conventional cell
Cell: a = 4.952 Å, c = 35.875 Å
Er ×6; neighbours 18 Co at 2.86–3.23 Å, 2 Er at 3.47–3.71 Å
Er ×6; neighbours 12 Co at 2.84–3.06 Å, 4 Er at 3.14–3.47 Å
Co ×6; neighbours 9 Co at 2.42–2.86 Å, 3 Er at 2.86 Å
Co ×18; neighbours 7 Co at 2.42–2.50 Å, 5 Er at 2.84–3.23 Å
Co ×9; neighbours 8 Co at 2.43–2.48 Å, 4 Er at 3.09 Å
Co ×6; neighbours 9 Co at 2.42–2.86 Å, 3 Er at 2.86 Å
Co ×3; neighbours 6 Co at 2.50 Å, 6 Er at 2.93 Å
Volume 127.0 Å³ per formula unit, formation energy −144 kJ/mol
Same arrangement of atoms: Lu2Co7, Ca2Ni7, Tb2Co7, Dy2Co7

---

ErCo5
Space group P6/mmm (No. 191), 6 atoms in the conventional cell
Cell: a = 4.896 Å, c = 3.946 Å
Er ×1; neighbours 18 Co at 2.83–3.14 Å, 2 Er at 3.95 Å
Co ×2; neighbours 9 Co at 2.43–2.83 Å, 3 Er at 2.83 Å
Co ×3; neighbours 8 Co at 2.43–2.45 Å, 4 Er at 3.14 Å
Volume 81.9 Å³ per formula unit, formation energy −66 kJ/mol
Same arrangement of atoms: TbRh5, GdFe5, YRh5, EuAg5

---

ErFeCo
Space group Imma (No. 74), 12 atoms in the conventional cell
Cell: a = 5.070 Å, b = 5.208 Å, c = 7.092 Å
Er ×4; neighbours 6 Fe at 2.95–3.03 Å, 6 Co at 2.96–2.99 Å, 4 Er at 3.09–3.16 Å
Fe ×4; neighbours 2 Fe at 2.54 Å, 4 Co at 2.54 Å, 6 Er at 2.95–3.03 Å
Co ×4; neighbours 4 Fe at 2.54 Å, 2 Co at 2.60 Å, 6 Er at 2.96–2.99 Å
Volume 46.8 Å³ per formula unit, formation energy −55 kJ/mol